## Formation energy in kcal/mol of AX, Pm-3m (calculated, ±1.2 kcal/mol per atom)

| A \ X | Al | In | Tl |
| --- | --- | --- | --- |
| Pr | -20 |  | -27 |
| Nd | -20 | -29 | -27 |
| Gd | -20 | -27 | -24 |
| Dy | -22 | -27 | -24 |
| Ho |  | -27 | -24 |
| Tm |  | -26 | -22 |